# Relaxed crystal structure (calculated, machine-learned potential, ±0.7 kcal/mol per atom)

CdCoP4O12
Space group C2/c (No. 15), 72 atoms in the conventional cell
Cell: a = 12.002 Å, b = 8.574 Å, c = 9.817 Å, β = 118.41 °
Cd ×4; neighbours 6 O at 2.19–2.35 Å
Co ×4; neighbours 6 O at 2.03–2.11 Å
P ×8; neighbours 4 O at 1.46–1.59 Å
P ×8; neighbours 4 O at 1.47–1.60 Å
O ×8; neighbours 1 P at 1.47 Å, 1 Cd at 2.19 Å
O ×8; neighbours 1 P at 1.46 Å, 1 Co at 2.03 Å
O ×8; neighbours 1 P at 1.50 Å, 1 Co at 2.11 Å, 1 Cd at 2.35 Å
O ×8; neighbours 1 P at 1.50 Å, 1 Co at 2.10 Å, 1 Cd at 2.28 Å
O ×8; neighbours 2 P at 1.59 Å
O ×8; neighbours 2 P at 1.59 Å
Volume 222.2 Å³ per formula unit, formation energy −948 kcal/mol